Crystal structures (computed, machine-learned potential, ±0.05 eV per atom)

FeGe2O6
Space group C2/c (No. 15), 36 atoms in the conventional cell
Cell: a = 9.570 Å, b = 8.477 Å, c = 5.610 Å, β = 108.25 °
Fe ×4 at 0.5000 0.5882 0.7500
Ge ×8 at 0.7017 0.9148 0.7485
O ×8 at 0.6294 0.9751 0.4406
O ×8 at 0.6469 0.2821 0.2483
O ×8 at 0.8954 0.9239 0.8529
Volume 108.1 Å³ per formula unit, formation energy −14.58 eV per formula unit

YHoCo4
Space group F-43m (No. 216), 24 atoms in the conventional cell
Cell: a = 7.179 Å
Y ×4 at 0.0000 0.0000 0.0000
Ho ×4 at 0.2500 0.7500 0.2500
Co ×16 at 0.8751 0.8751 0.3751
Volume 92.5 Å³ per formula unit, formation energy −1.22 eV per formula unit
Same arrangement of atoms: TbDyAl4, CeLuAl4, LaCeAl4, CaSmAl4